# Crystal structures of NaMgCr3O8 (calculated, ±7 meV/atom)

a) P1, 155.2 Å³ per formula unit, relative energy 0 meV/atom; a = 5.136 Å, b = 5.168 Å, c = 6.446 Å, α = 90.3 °, β = 90.1 °, γ = 114.9 °
   Na: 6 O at 2.30–2.40 Å
   Mg: 4 O at 1.96–2.01 Å
   Cr: 4 to 6 O at 1.59–2.02 Å
   O: 1 to 2 Cr at 1.59–2.02 Å, 0 to 1 Na at 2.30–2.40 Å, 0 to 1 Mg at 1.96–2.01 Å
b) P1, 168.7 Å³ per formula unit, relative energy 20 meV/atom; a = 4.876 Å, b = 5.344 Å, c = 7.438 Å, α = 77.3 °, β = 78.5 °, γ = 64.0 °
   Na: 5 O at 2.29–2.82 Å
   Mg: 4 O at 1.93–2.01 Å
   Cr: 4 to 6 O at 1.66–2.01 Å
   O: 1 to 2 Cr at 1.66–2.01 Å, 0 to 1 Mg at 1.93–2.01 Å, 0 to 1 Na at 2.29–2.82 Å
c) C2, 155.5 Å³ per formula unit, relative energy 83 meV/atom; a = 7.848 Å, b = 5.808 Å, c = 6.907 Å, β = 99.1 °
   Na: 6 O at 2.19–2.63 Å
   Mg: 4 O at 1.99–2.05 Å
   Cr: 4 to 6 O at 1.65–2.06 Å
   O: 1 to 2 Cr at 1.65–2.06 Å, 0 to 2 Na at 2.19–2.63 Å, 0 to 1 Mg at 1.99–2.05 Å